## Relaxed crystal structures (computed, ±1.2 kcal/mol per atom)

NdErFe17
Space group R3m (No. 160), 57 atoms in the conventional cell
Cell: a = 8.508 Å, c = 12.426 Å
Nd ×3 at 0.3333 0.6667 0.3254; neighbours 19 Fe at 3.03–3.29 Å, 1 Er at 3.97 Å
Er ×3 at 0.3333 0.6667 0.0060; neighbours 19 Fe at 3.01–3.26 Å, 1 Nd at 3.97 Å
Fe ×9 at 0.1672 0.3344 0.8337; neighbours 10 Fe at 2.43–2.62 Å, 1 Er at 3.25 Å, 1 Nd at 3.29 Å
Fe ×9 at 0.6684 0.8342 0.1773; neighbours 9 Fe at 2.45–2.64 Å, 1 Nd at 3.08 Å, 2 Er at 3.17–3.26 Å
Fe ×9 at 0.9999 0.5000 0.1555; neighbours 9 Fe at 2.46–2.66 Å, 1 Er at 3.08 Å, 2 Nd at 3.19–3.24 Å
Fe ×18 at 0.2923 0.9989 0.0002; neighbours 11 Fe at 2.43–3.53 Å, 1 Er at 3.02 Å, 1 Nd at 3.03 Å
Fe ×3 at 0.3333 0.6667 0.5710; neighbours 13 Fe at 2.39–2.76 Å, 1 Nd at 3.05 Å
Fe ×3 at 0.3333 0.6667 0.7635; neighbours 13 Fe at 2.39–2.77 Å, 1 Er at 3.01 Å
Volume 259.7 Å³ per formula unit, formation energy 10 kcal/mol

---

ErFeNi
Space group Imma (No. 74), 12 atoms in the conventional cell
Cell: a = 4.965 Å, b = 5.198 Å, c = 7.249 Å
Er ×4 at 0.5000 0.7500 0.3776; neighbours 6 Ni at 2.94–3.03 Å, 6 Fe at 2.97–3.02 Å, 4 Er at 3.10–3.15 Å
Fe ×4 at 0.2500 0.2500 0.2500; neighbours 2 Fe at 2.48 Å, 4 Ni at 2.55 Å, 6 Er at 2.97–3.02 Å
Ni ×4 at 0.0000 0.0000 0.5000; neighbours 4 Fe at 2.55 Å, 2 Ni at 2.60 Å, 6 Er at 2.94–3.03 Å
Volume 46.8 Å³ per formula unit, formation energy -18 kcal/mol

---

ErFeNi4
Space group P-6m2 (No. 187), 6 atoms in the conventional cell
Cell: a = 4.911 Å, c = 3.916 Å
Er ×1 at 0.3333 0.6667 0.0000; neighbours 15 Ni at 2.84–3.14 Å, 3 Fe at 2.84 Å, 2 Er at 3.92 Å
Fe ×1 at 0.0000 0.0000 0.0000; neighbours 9 Ni at 2.42–2.84 Å, 3 Er at 2.84 Å
Ni ×1 at 0.6667 0.3333 0.0000; neighbours 6 Ni at 2.41 Å, 3 Er at 2.84 Å, 3 Fe at 2.84 Å
Ni ×3 at 0.8325 0.1675 0.5000; neighbours 6 Ni at 2.41–2.47 Å, 2 Fe at 2.42 Å, 4 Er at 3.14 Å
Volume 81.8 Å³ per formula unit, formation energy -32 kcal/mol

---

ErFeO3
Space group Pnma (No. 62), 20 atoms in the conventional cell
Cell: a = 5.581 Å, b = 7.563 Å, c = 5.232 Å
Er ×4 at 0.9276 0.7500 0.5206; neighbours 9 O at 2.21–3.19 Å
Fe ×4 at 0.5000 0.5000 0.5000; neighbours 6 O at 2.00–2.03 Å
O ×8 at 0.3063 0.4403 0.1899; neighbours 2 Fe at 2.00–2.03 Å, 3 Er at 2.25–2.68 Å
O ×4 at 0.4570 0.2500 0.6171; neighbours 2 Fe at 2.00 Å, 3 Er at 2.21–3.19 Å
Volume 55.2 Å³ per formula unit, formation energy -331 kcal/mol

---

ErRe2Fe10
Space group Immm (No. 71), 26 atoms in the conventional cell
Cell: a = 4.721 Å, b = 8.409 Å, c = 8.617 Å
Er ×2 at 0.5000 0.0000 0.5000; neighbours 18 Fe at 2.96–3.23 Å, 2 Re at 3.10 Å, 2 Er at 4.72 Å
Fe ×4 at 0.5000 0.7119 0.0000; neighbours 8 Fe at 2.48–2.67 Å, 2 Re at 2.71 Å, 2 Er at 2.96 Å
Fe ×4 at 0.0000 0.0000 0.7301; neighbours 8 Fe at 2.42–2.67 Å, 2 Re at 2.61 Å, 2 Er at 3.08 Å
Fe ×8 at 0.7500 0.2500 0.2500; neighbours 8 Fe at 2.36–2.62 Å, 2 Re at 2.59 Å, 2 Er at 3.23 Å
Fe ×4 at 0.0000 0.1427 0.0000; neighbours 9 Fe at 2.40–2.66 Å, 4 Re at 2.91 Å, 1 Er at 3.00 Å
Re ×4 at 0.5000 0.0000 0.1406; neighbours 1 Re at 2.42 Å, 12 Fe at 2.59–2.91 Å, 1 Er at 3.10 Å
Volume 171.0 Å³ per formula unit, formation energy 4 kcal/mol

---

ErFeRu
Space group Imma (No. 74), 12 atoms in the conventional cell
Cell: a = 5.094 Å, b = 5.349 Å, c = 7.345 Å
Er ×4 at 0.0000 0.2500 0.6252; neighbours 6 Ru at 3.02–3.06 Å, 6 Fe at 3.04–3.10 Å, 4 Er at 3.14–3.25 Å
Fe ×4 at 0.7500 0.2500 0.2500; neighbours 2 Fe at 2.55 Å, 4 Ru at 2.60 Å, 6 Er at 3.04–3.10 Å
Ru ×4 at 0.5000 0.5000 0.5000; neighbours 4 Fe at 2.60 Å, 2 Ru at 2.67 Å, 6 Er at 3.02–3.06 Å
Volume 50.0 Å³ per formula unit, formation energy -17 kcal/mol

---

Er4FeS7
Space group Cm (No. 8), 24 atoms in the conventional cell
Cell: a = 12.308 Å, b = 3.755 Å, c = 11.294 Å, β = 105.59 °
Er ×2 at 0.8103 0.5000 0.2159; neighbours 8 S at 2.68–3.27 Å
Er ×2 at 0.6970 0.0000 0.8037; neighbours 7 S at 2.68–2.95 Å
Er ×2 at 0.8858 0.0000 0.5652; neighbours 6 S at 2.62–2.76 Å
Er ×2 at 0.5042 0.5000 0.0066; neighbours 6 S at 2.62–2.68 Å
Fe ×2 at 0.6109 0.5000 0.4235; neighbours 6 S at 2.45–2.61 Å
S ×2 at 0.9681 0.0000 0.2250; neighbours 1 Fe at 2.45 Å, 3 Er at 2.62–2.68 Å
S ×2 at 0.5380 0.5000 0.7839; neighbours 4 Er at 2.66–2.68 Å
S ×2 at 0.6661 0.0000 0.0536; neighbours 5 Er at 2.68–2.95 Å
S ×2 at 0.8433 0.5000 0.9475; neighbours 5 Er at 2.68–3.16 Å
S ×2 at 0.7521 0.5000 0.6370; neighbours 1 Fe at 2.57 Å, 4 Er at 2.76–2.87 Å
S ×2 at 0.7280 0.0000 0.3540; neighbours 2 Fe at 2.61 Å, 3 Er at 2.64–2.80 Å
S ×2 at 0.9960 0.5000 0.4842; neighbours 2 Fe at 2.55 Å, 3 Er at 2.62–3.27 Å
Volume 251.4 Å³ per formula unit, formation energy -569 kcal/mol

---

Er2FeSi4
Space group Amm2 (No. 38), 14 atoms in the conventional cell
Cell: a = 3.931 Å, b = 4.058 Å, c = 14.991 Å
Er ×2 at 0.0000 0.5000 0.3968; neighbours 10 Si at 2.86–2.97 Å, 1 Fe at 3.06 Å, 6 Er at 3.63–4.06 Å
Er ×2 at 0.5000 0.0000 0.1004; neighbours 10 Si at 2.96–3.17 Å, 4 Fe at 3.14 Å, 6 Er at 3.63–4.06 Å
Fe ×2 at 0.0000 0.5000 0.1925; neighbours 5 Si at 2.20–2.26 Å, 5 Er at 3.06–3.14 Å
Si ×2 at 0.0000 0.5000 0.0418; neighbours 1 Fe at 2.26 Å, 2 Si at 2.51 Å, 6 Er at 2.96–2.97 Å
Si ×2 at 0.5000 0.0000 0.4376; neighbours 2 Si at 2.51 Å, 6 Er at 2.89–3.17 Å
Si ×2 at 0.0000 0.0000 0.2570; neighbours 2 Fe at 2.25 Å, 4 Er at 2.92–3.06 Å
Si ×2 at 0.5000 0.5000 0.2579; neighbours 2 Fe at 2.20 Å, 4 Er at 2.86–3.11 Å
Volume 119.6 Å³ per formula unit, formation energy -98 kcal/mol